Relaxed crystal structures (calculated, ±0.7 kcal/mol per atom)

Li9Co5Mn2O16
Space group P1 (No. 1), 32 atoms in the conventional cell
Cell: a = 2.836 Å, b = 6.309 Å, c = 14.918 Å, α = 88.63 °, β = 89.03 °, γ = 77.03 °
Li ×1; neighbours 6 O at 2.03–2.25 Å
Li ×1; neighbours 6 O at 2.03–2.18 Å
Li ×1; neighbours 6 O at 1.88–2.27 Å
Li ×1; neighbours 6 O at 1.99–2.42 Å
Li ×1; neighbours 6 O at 2.03–2.14 Å
Li ×1; neighbours 6 O at 1.92–2.24 Å
Li ×1; neighbours 6 O at 2.04–2.24 Å
Li ×1; neighbours 6 O at 2.05–2.21 Å
Li ×1; neighbours 6 O at 2.01–2.07 Å
Mn ×1; neighbours 6 O at 1.87–2.18 Å
Mn ×1; neighbours 6 O at 1.89–1.96 Å
Co ×1; neighbours 6 O at 1.88–1.96 Å
Co ×1; neighbours 6 O at 1.82–1.97 Å
Co ×1; neighbours 6 O at 1.79–1.96 Å
Co ×1; neighbours 6 O at 1.89–1.94 Å
Co ×1; neighbours 6 O at 1.90–1.97 Å
O ×1; neighbours 3 Mn at 1.91–2.18 Å, 3 Li at 2.06–2.18 Å
O ×1; neighbours 2 Mn at 1.91 Å, 1 Co at 1.94 Å, 3 Li at 2.05–2.27 Å
O ×1; neighbours 3 Co at 1.89–1.97 Å, 3 Li at 2.06–2.24 Å
O ×1; neighbours 1 Mn at 1.93 Å, 2 Co at 1.94–1.97 Å, 3 Li at 2.03–2.25 Å
O ×1; neighbours 3 Co at 1.90–1.94 Å, 3 Li at 1.99–2.12 Å
O ×1; neighbours 3 Co at 1.89–1.95 Å, 3 Li at 2.04–2.10 Å
O ×1; neighbours 2 Co at 1.88 Å, 4 Li at 2.04–2.08 Å
O ×1; neighbours 1 Co at 1.79 Å, 5 Li at 1.92–2.07 Å
O ×1; neighbours 3 Mn at 1.94–1.99 Å, 3 Li at 2.03–2.42 Å
O ×1; neighbours 1 Mn at 1.89 Å, 2 Co at 1.96 Å, 3 Li at 2.07–2.14 Å
O ×1; neighbours 3 Co at 1.88–1.96 Å, 3 Li at 2.03–2.11 Å
O ×1; neighbours 2 Mn at 1.87–2.12 Å, 1 Co at 1.94 Å, 3 Li at 2.04–2.14 Å
O ×1; neighbours 3 Co at 1.90–1.91 Å, 3 Li at 2.03–2.24 Å
O ×1; neighbours 3 Co at 1.90–1.96 Å, 3 Li at 2.06–2.21 Å
O ×1; neighbours 1 Co at 1.82 Å, 5 Li at 1.88–2.04 Å
O ×1; neighbours 2 Co at 1.86–1.90 Å, 4 Li at 2.04–2.07 Å
Volume 260.0 Å³ per formula unit, formation energy -1352 kcal/mol

Li9Co5Mn2O16
Space group P-1 (No. 2), 32 atoms in the conventional cell
Cell: a = 4.944 Å, b = 5.600 Å, c = 9.734 Å, α = 89.80 °, β = 80.58 °, γ = 73.59 °
Li ×2; neighbours 6 O at 1.97–2.09 Å
Li ×2; neighbours 6 O at 2.06–2.10 Å
Li ×2; neighbours 6 O at 1.97–2.19 Å
Li ×2; neighbours 6 O at 2.04–2.17 Å
Li ×1; neighbours 6 O at 2.00–2.03 Å
Mn ×2; neighbours 6 O at 1.84–1.97 Å
Co ×1; neighbours 6 O at 1.90 Å
Co ×2; neighbours 6 O at 1.88–1.95 Å
Co ×1; neighbours 6 O at 1.91 Å
Co ×1; neighbours 6 O at 1.91 Å
O ×2; neighbours 1 Mn at 1.92 Å, 2 Co at 1.92 Å, 3 Li at 2.06–2.17 Å
O ×2; neighbours 3 Co at 1.91–1.95 Å, 3 Li at 2.08–2.10 Å
O ×2; neighbours 1 Mn at 1.91 Å, 2 Co at 1.92 Å, 3 Li at 2.08–2.12 Å
O ×2; neighbours 2 Co at 1.88–1.91 Å, 4 Li at 1.98–2.04 Å
O ×2; neighbours 2 Co at 1.90–1.93 Å, 1 Mn at 1.95 Å, 3 Li at 2.07–2.19 Å
O ×2; neighbours 2 Co at 1.91 Å, 1 Mn at 1.97 Å, 3 Li at 2.08–2.09 Å
O ×2; neighbours 1 Mn at 1.85 Å, 1 Co at 1.91 Å, 4 Li at 1.97–2.17 Å
O ×2; neighbours 1 Mn at 1.84 Å, 1 Co at 1.93 Å, 4 Li at 1.97–2.04 Å
Volume 254.8 Å³ per formula unit, formation energy -1408 kcal/mol

Li9Co5Mn2O16
Space group P-1 (No. 2), 32 atoms in the conventional cell
Cell: a = 5.604 Å, b = 5.681 Å, c = 9.362 Å, α = 80.37 °, β = 89.87 °, γ = 60.62 °
Li ×2; neighbours 6 O at 1.99–2.20 Å
Li ×2; neighbours 6 O at 1.96–2.16 Å
Li ×1; neighbours 6 O at 2.07–2.11 Å
Li ×1; neighbours 6 O at 2.08–2.12 Å
Li ×2; neighbours 6 O at 2.06–2.11 Å
Li ×1; neighbours 6 O at 1.99–2.03 Å
Mn ×2; neighbours 6 O at 1.84–1.96 Å
Co ×2; neighbours 6 O at 1.88–1.94 Å
Co ×1; neighbours 6 O at 1.91–1.93 Å
Co ×2; neighbours 6 O at 1.90–1.93 Å
O ×2; neighbours 1 Mn at 1.91 Å, 2 Co at 1.92 Å, 3 Li at 2.08–2.11 Å
O ×2; neighbours 2 Co at 1.90–1.94 Å, 1 Mn at 1.95 Å, 3 Li at 2.06–2.11 Å
O ×2; neighbours 2 Co at 1.88–1.91 Å, 4 Li at 1.96–2.11 Å
O ×2; neighbours 1 Mn at 1.84 Å, 1 Co at 1.93 Å, 4 Li at 1.97–2.12 Å
O ×2; neighbours 1 Mn at 1.91 Å, 2 Co at 1.92 Å, 3 Li at 2.07 Å
O ×2; neighbours 1 Mn at 1.85 Å, 1 Co at 1.91 Å, 4 Li at 1.97–2.11 Å
O ×2; neighbours 3 Co at 1.90–1.94 Å, 3 Li at 2.06–2.20 Å
O ×2; neighbours 2 Co at 1.91 Å, 1 Mn at 1.96 Å, 3 Li at 2.09–2.14 Å
Volume 255.0 Å³ per formula unit, formation energy -1407 kcal/mol

---

Relaxed crystal structures (±0.03 eV/atom)

### LiCoMn2O6
Space group C2/m (No. 12), 20 atoms in the conventional cell
Cell: a = 12.414 Å, b = 2.831 Å, c = 5.674 Å, β = 104.34 °
Li ×2 at 0.5000 0.5000 0.5000; neighbours 6 O at 2.08–2.12 Å
Mn ×4 at 0.1710 0.5000 0.3139; neighbours 6 O at 1.87–1.93 Å
Co ×2 at 0.0000 0.0000 0.0000; neighbours 6 O at 1.91 Å
O ×4 at 0.4853 0.0000 0.7678; neighbours 1 Mn at 1.88 Å, 2 Co at 1.91 Å, 2 Li at 2.12 Å
O ×4 at 0.3283 0.5000 0.4546; neighbours 3 Mn at 1.92 Å, 1 Li at 2.08 Å
O ×4 at 0.3411 0.5000 0.9076; neighbours 2 Mn at 1.87 Å, 1 Co at 1.91 Å
Volume 96.6 Å³ per formula unit, formation energy -1.789 eV/atom

### Li5Co2MnO8
Space group R3m (No. 160), 48 atoms in the conventional cell
Cell: a = 2.808 Å, c = 58.248 Å
Li ×3 at 0.3333 0.6667 0.5395; neighbours 6 O at 2.01–2.19 Å
Li ×3 at 0.6667 0.3333 0.4586; neighbours 6 O at 2.03–2.14 Å
Li ×3 at 0.0000 0.0000 0.3790; neighbours 6 O at 2.02–2.14 Å
Li ×3 at 0.0000 0.0000 0.6225; neighbours 6 O at 1.91–2.36 Å
Li ×3 at 0.6667 0.3333 0.5825; neighbours 6 O at 2.09 Å
Mn ×3 at 0.6667 0.3333 0.3363; neighbours 6 O at 1.92–1.95 Å, 6 Mn at 2.81 Å
Co ×3 at 0.0000 0.0000 0.4973; neighbours 6 O at 1.90–1.93 Å
Co ×3 at 0.3333 0.6667 0.4176; neighbours 6 O at 1.90–1.92 Å
O ×3 at 0.3333 0.6667 0.4794; neighbours 3 Co at 1.93 Å, 3 Li at 2.03 Å
O ×3 at 0.6667 0.3333 0.3998; neighbours 3 Co at 1.92 Å, 3 Li at 2.02 Å
O ×3 at 0.6667 0.3333 0.6520; neighbours 3 Mn at 1.92 Å, 3 Li at 2.36 Å
O ×3 at 0.0000 0.0000 0.5597; neighbours 6 Li at 2.01–2.09 Å
O ×3 at 0.3333 0.6667 0.6053; neighbours 6 Li at 1.91–2.10 Å
O ×3 at 0.6667 0.3333 0.5143; neighbours 3 Co at 1.90 Å, 3 Li at 2.19 Å
O ×3 at 0.0000 0.0000 0.4347; neighbours 3 Co at 1.90 Å, 3 Li at 2.14 Å
O ×3 at 0.3333 0.6667 0.3550; neighbours 3 Mn at 1.95 Å, 3 Li at 2.14 Å
Volume 132.6 Å³ per formula unit, formation energy -1.703 eV/atom